Relaxed crystal structure (computed, from a machine-learned potential, ±0.7 kcal/mol per atom)

Ba5Nb2O10
Space group Cc (No. 9), 68 atoms in the conventional cell
Cell: a = 6.044 Å, b = 10.481 Å, c = 18.081 Å, β = 90.20 °
Ba ×4 at 0.9964 0.1693 0.7510; neighbours 12 O at 2.76–3.35 Å
Ba ×4 at 0.0193 0.1886 0.9796; neighbours 7 O at 2.49–3.44 Å
Ba ×4 at 0.0006 0.4996 0.8647; neighbours 10 O at 2.57–3.39 Å
Ba ×4 at 0.5033 0.0049 0.6364; neighbours 10 O at 2.58–3.43 Å
Ba ×4 at 0.0325 0.1507 0.5209; neighbours 7 O at 2.49–3.39 Å
Nb ×4 at 0.9978 0.1649 0.3305; neighbours 6 O at 1.88–2.19 Å
Nb ×4 at 0.0057 0.1595 0.1694; neighbours 6 O at 1.88–2.19 Å
O ×4 at 0.9421 0.4313 0.9999; neighbours 4 Ba at 2.57–2.65 Å
O ×4 at 0.1956 0.2686 0.3863; neighbours 1 Nb at 1.90 Å, 5 Ba at 2.62–3.39 Å
O ×4 at 0.2382 0.2382 0.1157; neighbours 1 Nb at 1.90 Å, 5 Ba at 2.74–3.07 Å
O ×4 at 0.9760 0.3073 0.2422; neighbours 2 Nb at 2.04–2.19 Å, 4 Ba at 2.75–3.16 Å
O ×4 at 0.2368 0.1073 0.2579; neighbours 2 Nb at 2.05–2.19 Å, 4 Ba at 2.74–3.25 Å
O ×4 at 0.7364 0.2403 0.3701; neighbours 1 Nb at 1.91 Å, 5 Ba at 2.49–3.39 Å
O ×4 at 0.7659 0.2023 0.1074; neighbours 1 Nb at 1.88 Å, 5 Ba at 2.61–3.43 Å
O ×4 at 0.7981 0.0757 0.2498; neighbours 2 Nb at 2.11 Å, 4 Ba at 2.83–3.24 Å
O ×4 at 0.0036 0.0165 0.3889; neighbours 1 Nb at 1.88 Å, 5 Ba at 2.71–3.16 Å
O ×4 at 0.5521 0.4912 0.1314; neighbours 1 Nb at 1.91 Å, 5 Ba at 2.49–3.44 Å
Volume 286.3 Å³ per formula unit, formation energy -1230 kcal/mol

---

BaNb2O6 polymorphs (±6 kJ/mol)

a) P2/c, 126.1 Å³ per formula unit, relative energy 20.5 kJ/mol; a = 4.012 Å, b = 6.099 Å, c = 10.306 Å, β = 90.1 °
   Ba: 14 O at 2.79–3.45 Å
   Nb: 6 O at 1.81–2.20 Å
   O: 2 Nb at 1.81–2.20 Å, 2 to 4 Ba at 2.79–3.45 Å
b) C222_1, 121.7 Å³ per formula unit, relative energy 3.8 kJ/mol; a = 7.786 Å, b = 12.192 Å, c = 10.253 Å
   Ba: 10 to 12 O at 2.72–3.16 Å
   Nb: 6 O at 1.83–2.20 Å
   O: 2 Nb at 1.83–2.20 Å, 1 to 2 Ba at 2.72–3.16 Å
c) P2_1/c, 123.5 Å³ per formula unit, relative energy 0.0 kJ/mol; a = 3.954 Å, b = 6.012 Å, c = 10.388 Å, β = 90.4 °
   Ba: 10 O at 2.70–2.94 Å
   Nb: 6 O at 1.85–2.15 Å
   O: 2 Nb at 1.85–2.15 Å, 1 to 2 Ba at 2.70–2.94 Å

---

NaBa2Nb5O15 polymorphs (±4 kcal/mol)

A) Ama2, 305.2 Å³ per formula unit, energy above the lowest 0.0 kcal/mol; a = 17.529 Å, b = 34.969 Å, c = 7.965 Å
   Ba: 13 to 15 O at 2.66–3.58 Å
   Na: 10 O at 2.42–3.04 Å
   Nb: 6 O at 1.81–2.24 Å
   O: 2 Nb at 1.81–2.24 Å, 1 to 2 Ba at 2.66–3.58 Å, 0 to 2 Na at 2.42–3.04 Å

B) P4bm, 310.7 Å³ per formula unit, energy above the lowest 3.2 kcal/mol; a = 12.412 Å, c = 4.033 Å
   Ba: 15 O at 2.71–3.46 Å
   Na: 8 O at 2.54–2.75 Å
   Nb: 6 O at 1.82–2.21 Å
   O: 2 Nb at 1.82–2.21 Å, 2 Ba at 2.71–3.46 Å, 0 to 1 Na at 2.54–2.75 Å